Crystal structures (calculated, ±0.7 kcal/mol per atom)

### SrMnSe2O6
Space group P2_1/c (No. 14), 40 atoms in the conventional cell
Cell: a = 4.415 Å, b = 14.675 Å, c = 10.258 Å, β = 111.52 °
Sr ×4 at 0.7936 0.8832 0.0344; neighbours 9 O at 2.45–3.00 Å
Mn ×4 at 0.0169 0.3467 0.7892; neighbours 6 O at 2.10–2.42 Å
Se ×4 at 0.1396 0.8015 0.4236; neighbours 3 O at 1.69–1.71 Å
Se ×4 at 0.5491 0.5010 0.7804; neighbours 3 O at 1.69–1.72 Å
O ×4 at 0.1330 0.3013 0.9957; neighbours 1 Se at 1.69 Å, 1 Mn at 2.10 Å, 1 Sr at 2.76 Å
O ×4 at 0.0684 0.9921 0.7185; neighbours 1 Se at 1.69 Å, 1 Mn at 2.16 Å, 1 Sr at 3.00 Å
O ×4 at 0.7708 0.3124 0.5641; neighbours 1 Se at 1.71 Å, 1 Mn at 2.22 Å, 2 Sr at 2.54–2.69 Å
O ×4 at 0.4674 0.1141 0.2680; neighbours 1 Se at 1.72 Å, 2 Mn at 2.16–2.42 Å, 1 Sr at 2.89 Å
O ×4 at 0.0977 0.2975 0.2482; neighbours 1 Se at 1.69 Å, 1 Mn at 2.21 Å, 1 Sr at 2.45 Å
O ×4 at 0.3475 0.9668 0.1123; neighbours 1 Se at 1.69 Å, 3 Sr at 2.59–2.68 Å
Volume 154.6 Å³ per formula unit, formation energy -424 kcal/mol

---

### SrMnSe4O12
Space group P1 (No. 1), 18 atoms in the conventional cell
Cell: a = 6.116 Å, b = 6.929 Å, c = 6.956 Å, α = 88.63 °, β = 85.07 °, γ = 71.51 °
Sr ×1 at 0.4623 0.0555 0.0022; neighbours 8 O at 2.47–3.24 Å
Mn ×1 at 0.9938 0.4725 0.5778; neighbours 5 O at 2.02–2.38 Å
Se ×1 at 0.2254 0.8723 0.6096; neighbours 3 O at 1.62–1.96 Å
Se ×1 at 0.7329 0.1906 0.4760; neighbours 4 O at 1.61–1.73 Å
Se ×1 at 0.8237 0.5279 0.0085; neighbours 3 O at 1.63–1.92 Å
Se ×1 at 0.2706 0.5711 0.1597; neighbours 4 O at 1.62–1.69 Å
O ×1 at 0.3638 0.7524 0.2217; neighbours 1 Se at 1.62 Å, 1 Sr at 2.76 Å
O ×1 at 0.1912 0.9323 0.8361; neighbours 1 Se at 1.62 Å, 1 Sr at 2.47 Å
O ×1 at 0.5902 0.1186 0.6536; neighbours 1 Se at 1.61 Å, 1 Sr at 2.55 Å
O ×1 at 0.6915 0.7059 0.8624; neighbours 1 Se at 1.63 Å, 1 Sr at 2.55 Å
O ×1 at 0.2327 0.4077 0.3247; neighbours 1 Se at 1.65 Å, 1 Mn at 2.15 Å, 1 Sr at 3.24 Å
O ×1 at 0.0456 0.7460 0.5768; neighbours 1 Se at 1.64 Å, 1 Mn at 2.02 Å
O ×1 at 0.0221 0.3632 0.8632; neighbours 1 Se at 1.66 Å, 1 Mn at 2.11 Å, 1 Sr at 3.07 Å
O ×1 at 0.6856 0.4379 0.4752; neighbours 1 Se at 1.64 Å, 1 Mn at 2.16 Å
O ×1 at 0.0246 0.1291 0.5096; neighbours 2 Se at 1.73–1.96 Å, 1 Mn at 2.38 Å
O ×1 at 0.7099 0.0984 0.2712; neighbours 1 Se at 1.61 Å, 1 Sr at 2.59 Å
O ×1 at 0.0014 0.6898 0.0916; neighbours 2 Se at 1.69–1.92 Å
O ×1 at 0.4326 0.4328 0.9842; neighbours 1 Se at 1.62 Å, 1 Sr at 2.56 Å
Volume 278.6 Å³ per formula unit, formation energy -526 kcal/mol

---

### MnSi2O5
Space group C2/c (No. 15), 32 atoms in the conventional cell
Cell: a = 6.293 Å, b = 8.128 Å, c = 6.556 Å, β = 114.44 °
Mn ×4 at 0.5000 0.8208 0.7500; neighbours 7 O at 2.07–2.34 Å
Si ×4 at 0.5000 0.8231 0.2500; neighbours 4 O at 1.61 Å
Si ×4 at 0.5000 0.5000 0.5000; neighbours 6 O at 1.72–1.82 Å
O ×8 at 0.5931 0.7072 0.1023; neighbours 2 Si at 1.62–1.82 Å, 2 Mn at 2.33–2.34 Å
O ×8 at 0.3021 0.0517 0.5906; neighbours 2 Si at 1.61–1.79 Å, 1 Mn at 2.26 Å
O ×4 at 0.5000 0.4344 0.2500; neighbours 2 Si at 1.72 Å, 1 Mn at 2.07 Å
Volume 76.3 Å³ per formula unit, formation energy -529 kcal/mol

---

### Mn8Si6O25
Space group P-1 (No. 2), 78 atoms in the conventional cell
Cell: a = 7.513 Å, b = 12.182 Å, c = 12.391 Å, α = 61.73 °, β = 88.71 °, γ = 89.79 °
Mn ×1 at 0.0000 0.0000 0.0000; neighbours 6 O at 1.90–1.96 Å
Mn ×2 at 0.0115 0.9966 0.7642; neighbours 6 O at 1.87–2.00 Å
Mn ×2 at 0.9906 0.2364 0.0008; neighbours 6 O at 1.83–2.01 Å
Mn ×2 at 0.9791 0.7587 0.2440; neighbours 6 O at 1.92–2.35 Å
Mn ×1 at 0.0000 0.0000 0.5000; neighbours 6 O at 1.86–2.18 Å
Mn ×1 at 0.0000 0.5000 0.0000; neighbours 6 O at 1.85–2.14 Å
Mn ×1 at 0.0000 0.5000 0.5000; neighbours 6 O at 1.85–2.21 Å
Mn ×2 at 0.0436 0.2552 0.4978; neighbours 6 O at 1.91–2.66 Å
Mn ×2 at 0.0347 0.2519 0.2559; neighbours 6 O at 1.89–2.68 Å
Mn ×2 at 0.0559 0.4950 0.2563; neighbours 5 O at 1.89–2.58 Å
Si ×2 at 0.6430 0.0699 0.6054; neighbours 4 O at 1.59–1.63 Å
Si ×2 at 0.6355 0.3392 0.1032; neighbours 4 O at 1.59–1.62 Å
Si ×2 at 0.6305 0.5639 0.3281; neighbours 4 O at 1.59–1.64 Å
Si ×2 at 0.6419 0.6086 0.0697; neighbours 4 O at 1.59–1.63 Å
Si ×2 at 0.6514 0.3348 0.5499; neighbours 4 O at 1.58–1.65 Å
Si ×2 at 0.6439 0.1073 0.3378; neighbours 4 O at 1.58–1.63 Å
O ×2 at 0.5046 0.9650 0.6962; neighbours 2 Si at 1.60 Å
O ×2 at 0.4810 0.2986 0.0407; neighbours 2 Si at 1.61 Å
O ×2 at 0.4715 0.6089 0.3838; neighbours 2 Si at 1.58 Å
O ×2 at 0.6093 0.0931 0.4701; neighbours 2 Si at 1.58 Å
O ×2 at 0.5967 0.4714 0.0941; neighbours 2 Si at 1.59 Å
O ×2 at 0.6230 0.4127 0.4039; neighbours 2 Si at 1.62 Å
O ×2 at 0.5903 0.1929 0.6118; neighbours 2 Si at 1.59 Å
O ×2 at 0.6235 0.2511 0.2472; neighbours 2 Si at 1.58 Å
O ×2 at 0.5824 0.6213 0.1872; neighbours 2 Si at 1.59 Å
O ×2 at 0.8559 0.0454 0.6228; neighbours 1 Si at 1.63 Å, 3 Mn at 1.97–2.66 Å
O ×2 at 0.8377 0.3376 0.0550; neighbours 1 Si at 1.62 Å, 3 Mn at 2.01–2.68 Å
O ×2 at 0.8354 0.6037 0.3365; neighbours 1 Si at 1.64 Å, 3 Mn at 1.99–2.58 Å
O ×2 at 0.8572 0.6190 0.0517; neighbours 1 Si at 1.63 Å, 2 Mn at 1.93–2.12 Å
O ×2 at 0.8668 0.3371 0.5710; neighbours 1 Si at 1.65 Å, 3 Mn at 2.01–2.35 Å
O ×2 at 0.8520 0.0721 0.3306; neighbours 1 Si at 1.63 Å, 3 Mn at 2.00–2.36 Å
O ×2 at 0.8937 0.0782 0.8401; neighbours 3 Mn at 1.87–1.99 Å
O ×2 at 0.8646 0.0787 0.0815; neighbours 3 Mn at 1.93–1.96 Å
O ×2 at 0.8710 0.8479 0.0584; neighbours 3 Mn at 1.83–2.20 Å
O ×2 at 0.1197 0.1606 0.6677; neighbours 3 Mn at 1.92–1.96 Å
O ×2 at 0.0949 0.1660 0.1607; neighbours 3 Mn at 1.91–1.96 Å
O ×2 at 0.1021 0.6757 0.1645; neighbours 3 Mn at 1.93–1.97 Å
O ×2 at 0.1240 0.1502 0.4316; neighbours 3 Mn at 1.86–2.06 Å
O ×2 at 0.1129 0.4223 0.1486; neighbours 3 Mn at 1.85–1.96 Å
O ×2 at 0.1441 0.4429 0.4145; neighbours 3 Mn at 1.85–2.15 Å
O ×2 at 0.9391 0.3354 0.3392; neighbours 3 Mn at 1.89–1.92 Å
Volume 499.2 Å³ per formula unit, formation energy -2167 kcal/mol

---

### MnSi4O10
Space group Cc (No. 9), 120 atoms in the conventional cell
Cell: a = 10.229 Å, b = 9.894 Å, c = 14.203 Å, β = 102.01 °
Mn ×4 at 0.9500 0.4150 0.5550; neighbours 5 O at 1.83–2.27 Å
Mn ×4 at 0.5432 0.4123 0.9533; neighbours 6 O at 1.79–2.17 Å
Si ×4 at 0.1852 0.8831 0.6503; neighbours 4 O at 1.57–1.66 Å
Si ×4 at 0.2607 0.4503 0.6547; neighbours 4 O at 1.58–1.61 Å
Si ×4 at 0.3180 0.8981 0.8689; neighbours 4 O at 1.60–1.67 Å
Si ×4 at 0.4340 0.1993 0.6333; neighbours 4 O at 1.58–1.63 Å
Si ×4 at 0.0065 0.1322 0.6381; neighbours 4 O at 1.58–1.66 Å
Si ×4 at 0.0628 0.2118 0.8519; neighbours 4 O at 1.60–1.64 Å
Si ×4 at 0.4953 0.1351 0.8419; neighbours 4 O at 1.60–1.66 Å
Si ×4 at 0.2413 0.4547 0.8759; neighbours 4 O at 1.59–1.62 Å
O ×4 at 0.3099 0.8514 0.6054; neighbours 1 Si at 1.57 Å, 1 Mn at 1.84 Å
O ×4 at 0.1212 0.4798 0.5853; neighbours 1 Si at 1.58 Å, 1 Mn at 1.83 Å
O ×4 at 0.2212 0.8505 0.9441; neighbours 1 Si at 1.67 Å, 1 Mn at 1.95 Å
O ×4 at 0.3921 0.0947 0.5436; neighbours 1 Si at 1.63 Å, 1 Mn at 1.87 Å
O ×4 at 0.0065 0.2301 0.5452; neighbours 1 Si at 1.64 Å, 2 Mn at 1.93–2.01 Å
O ×4 at 0.0911 0.0650 0.8993; neighbours 1 Si at 1.60 Å, 1 Mn at 1.81 Å
O ×4 at 0.4832 0.2966 0.8553; neighbours 1 Si at 1.62 Å, 1 Mn at 1.81 Å
O ×4 at 0.3809 0.4826 0.9505; neighbours 1 Si at 1.61 Å, 1 Mn at 1.79 Å
O ×4 at 0.3915 0.9524 0.3942; neighbours 2 Si at 1.66 Å, 1 Mn at 2.27 Å
O ×4 at 0.3172 0.3055 0.6297; neighbours 2 Si at 1.58–1.61 Å
O ×4 at 0.5749 0.2662 0.6298; neighbours 2 Si at 1.60 Å
O ×4 at 0.3693 0.5645 0.6450; neighbours 2 Si at 1.58–1.61 Å
O ×4 at 0.9224 0.2792 0.8626; neighbours 2 Si at 1.60–1.62 Å
O ×4 at 0.1415 0.5789 0.8860; neighbours 2 Si at 1.60–1.62 Å
O ×4 at 0.1804 0.3123 0.9019; neighbours 2 Si at 1.61 Å
O ×4 at 0.2521 0.5467 0.2659; neighbours 2 Si at 1.59 Å
O ×4 at 0.5694 0.2956 0.2379; neighbours 2 Si at 1.60–1.64 Å
O ×4 at 0.9500 0.3955 0.2286; neighbours 2 Si at 1.61–1.63 Å
O ×4 at 0.2200 0.0880 0.2649; neighbours 2 Si at 1.61 Å
O ×4 at 0.1071 0.9789 0.1011; neighbours 2 Si at 1.66 Å, 1 Mn at 2.17 Å
Volume 175.8 Å³ per formula unit, formation energy -945 kcal/mol

---

### MnSiO3
Space group P-1 (No. 2), 50 atoms in the conventional cell
Cell: a = 6.400 Å, b = 7.849 Å, c = 12.034 Å, α = 78.59 °, β = 88.69 °, γ = 79.27 °
Mn ×2 at 0.9267 0.1519 0.7542; neighbours 6 O at 2.07–2.57 Å
Mn ×2 at 0.8554 0.7878 0.7866; neighbours 5 O at 1.85–2.08 Å
Mn ×2 at 0.1566 0.1444 0.5143; neighbours 5 O at 2.06–2.39 Å
Mn ×2 at 0.3964 0.4157 0.3490; neighbours 6 O at 2.07–2.55 Å
Mn ×1 at 0.0000 0.0000 0.0000; neighbours 6 O at 1.88–2.18 Å
Mn ×1 at 0.5000 0.0000 0.0000; neighbours 6 O at 1.87–2.47 Å
Si ×2 at 0.7779 0.4121 0.9310; neighbours 3 O at 1.56–1.77 Å, 1 Si at 2.34 Å
Si ×2 at 0.5723 0.5799 0.1258; neighbours 3 O at 1.56–1.78 Å, 1 Si at 2.34 Å
Si ×2 at 0.6616 0.2464 0.5506; neighbours 4 O at 1.61–1.67 Å
Si ×2 at 0.8618 0.4992 0.3507; neighbours 4 O at 1.60–1.65 Å
Si ×2 at 0.6763 0.1912 0.1728; neighbours 4 O at 1.60–1.78 Å
O ×2 at 0.8132 0.9550 0.8778; neighbours 4 Mn at 1.85–2.47 Å
O ×2 at 0.7053 0.0494 0.0921; neighbours 1 Si at 1.60 Å, 2 Mn at 1.88–2.18 Å
O ×2 at 0.6110 0.7605 0.0552; neighbours 1 Si at 1.56 Å, 1 Mn at 1.87 Å
O ×2 at 0.0994 0.3080 0.6429; neighbours 1 Si at 1.60 Å, 2 Mn at 2.07–2.18 Å
O ×2 at 0.0829 0.3568 0.3419; neighbours 1 Si at 1.65 Å, 3 Mn at 2.08–2.39 Å
O ×2 at 0.3061 0.4940 0.7522; neighbours 2 Si at 1.63–1.64 Å, 1 Mn at 2.38 Å
O ×2 at 0.1109 0.4243 0.0999; neighbours 1 Si at 1.56 Å, 1 Mn at 1.91 Å
O ×2 at 0.1210 0.8659 0.7427; neighbours 1 Si at 1.61 Å, 2 Mn at 1.94–2.38 Å
O ×2 at 0.9313 0.2322 0.9152; neighbours 1 Si at 1.61 Å, 2 Mn at 1.88–2.16 Å
O ×2 at 0.4486 0.2191 0.4940; neighbours 1 Si at 1.61 Å, 2 Mn at 2.06–2.07 Å
O ×2 at 0.6929 0.3885 0.0736; neighbours 3 Si at 1.77 Å
O ×2 at 0.6499 0.3113 0.6702; neighbours 1 Si at 1.62 Å, 2 Mn at 2.07–2.12 Å
O ×2 at 0.8488 0.0739 0.5635; neighbours 1 Si at 1.62 Å, 3 Mn at 2.11–2.57 Å
O ×2 at 0.2677 0.5852 0.5405; neighbours 2 Si at 1.63–1.67 Å, 1 Mn at 2.55 Å
O ×2 at 0.5444 0.7728 0.7631; neighbours 1 Si at 1.60 Å, 2 Mn at 2.04–2.17 Å
Volume 58.2 Å³ per formula unit, formation energy -286 kcal/mol